Crystal structure (calculated, ±1.2 kcal/mol per atom)

V3H14P6N3O24
Space group P1 (No. 1), 50 atoms in the conventional cell
Cell: a = 7.194 Å, b = 8.895 Å, c = 9.251 Å, α = 65.11 °, β = 71.07 °, γ = 68.32 °
V ×1 at 0.0011 0.4955 0.5028; neighbours 6 O at 2.00 Å
V ×1 at 0.7986 0.2821 0.0543; neighbours 6 O at 1.93–2.07 Å
V ×1 at 0.1949 0.7164 0.9487; neighbours 6 O at 1.80–2.00 Å
P ×1 at 0.5441 0.4488 0.7781; neighbours 4 O at 1.50–1.56 Å
P ×1 at 0.4508 0.5512 0.2246; neighbours 4 O at 1.50–1.57 Å
P ×1 at 0.0793 0.1179 0.7670; neighbours 4 O at 1.50–1.59 Å
P ×1 at 0.9226 0.8764 0.2358; neighbours 4 O at 1.50–1.57 Å
P ×1 at 0.9033 0.6531 0.7834; neighbours 4 O at 1.49–1.59 Å
P ×1 at 0.0959 0.3457 0.2170; neighbours 4 O at 1.51–1.58 Å
H ×1 at 0.2777 0.4590 0.7020; neighbours 1 O at 0.99 Å
H ×1 at 0.7172 0.5470 0.2942; neighbours 1 O at 0.98 Å
H ×1 at 0.9017 0.9710 0.7705; neighbours 1 O at 0.98 Å
H ×1 at 0.1005 0.0281 0.2217; neighbours 1 O at 0.99 Å
H ×1 at 0.5925 0.7501 0.7536; neighbours 1 O at 0.98 Å
H ×1 at 0.4053 0.2601 0.2523; neighbours 1 O at 0.99 Å
H ×1 at 0.6697 0.2019 0.5944; neighbours 1 N at 1.02 Å
H ×1 at 0.3381 0.7941 0.4113; neighbours 1 N at 1.02 Å
H ×1 at 0.6400 0.2027 0.4218; neighbours 1 N at 1.02 Å
H ×1 at 0.3537 0.8148 0.5782; neighbours 1 N at 1.02 Å
H ×1 at 0.6431 0.0258 0.5925; neighbours 1 N at 1.03 Å
H ×1 at 0.3667 0.9770 0.3971; neighbours 1 N at 1.03 Å
H ×1 at 0.4438 0.2027 0.5788; neighbours 1 N at 1.03 Å
H ×1 at 0.5601 0.7956 0.4305; neighbours 1 N at 1.03 Å
N ×1 at 0.5010 0.9998 0.9950
N ×1 at 0.6000 0.1578 0.5462; neighbours 4 H at 1.02 Å
N ×1 at 0.4040 0.8458 0.4551; neighbours 4 H at 1.02 Å
O ×1 at 0.5966 0.3199 0.9388; neighbours 1 P at 1.51 Å, 1 V at 1.93 Å
O ×1 at 0.3953 0.6781 0.0616; neighbours 1 P at 1.53 Å, 1 V at 1.90 Å
O ×1 at 0.4080 0.3796 0.7327; neighbours 1 H at 0.99 Å, 1 P at 1.56 Å
O ×1 at 0.5883 0.6268 0.2615; neighbours 1 H at 0.98 Å, 1 P at 1.57 Å
O ×1 at 0.4154 0.6288 0.7913; neighbours 1 P at 1.56 Å, 1 V at 1.95 Å
O ×1 at 0.5743 0.3704 0.2178; neighbours 1 P at 1.54 Å, 1 V at 2.00 Å
O ×1 at 0.7266 0.4725 0.6422; neighbours 1 P at 1.50 Å, 1 V at 2.01 Å
O ×1 at 0.2671 0.5350 0.3600; neighbours 1 P at 1.50 Å, 1 V at 2.00 Å
O ×1 at 0.0173 0.1722 0.9134; neighbours 1 P at 1.50 Å, 1 V at 1.93 Å
O ×1 at 0.9966 0.8133 0.0866; neighbours 1 P at 1.57 Å, 1 V at 1.80 Å
O ×1 at 0.1557 0.2549 0.6143; neighbours 1 P at 1.52 Å, 1 V at 2.00 Å
O ×1 at 0.8521 0.7347 0.3833; neighbours 1 P at 1.51 Å, 1 V at 2.00 Å
O ×1 at 0.2412 0.9432 0.7941; neighbours 1 P at 1.54 Å, 1 V at 2.00 Å
O ×1 at 0.7572 0.0429 0.2060; neighbours 1 P at 1.50 Å, 1 V at 2.07 Å
O ×1 at 0.8903 0.0946 0.7343; neighbours 1 H at 0.98 Å, 1 P at 1.59 Å
O ×1 at 0.1125 0.9036 0.2609; neighbours 1 H at 0.99 Å, 1 P at 1.57 Å
O ×1 at 0.0511 0.5820 0.6507; neighbours 1 P at 1.53 Å, 1 V at 2.00 Å
O ×1 at 0.9486 0.4178 0.3490; neighbours 1 P at 1.53 Å, 1 V at 2.00 Å
O ×1 at 0.0045 0.7579 0.8148; neighbours 1 P at 1.53 Å, 1 V at 1.97 Å
O ×1 at 0.9995 0.2403 0.1845; neighbours 1 P at 1.52 Å, 1 V at 2.01 Å
O ×1 at 0.8276 0.5201 0.9326; neighbours 1 P at 1.49 Å, 1 V at 1.99 Å
O ×1 at 0.1652 0.4868 0.0678; neighbours 1 P at 1.51 Å, 1 V at 1.93 Å
O ×1 at 0.7127 0.7946 0.7115; neighbours 1 H at 0.98 Å, 1 P at 1.59 Å
O ×1 at 0.2909 0.2096 0.2835; neighbours 1 H at 0.99 Å, 1 P at 1.58 Å
Volume 488.9 Å³ per formula unit, formation energy −2001 kcal/mol